## Relaxed crystal structures (computed, from a machine-learned potential, ±0.7 kcal/mol per atom)

YCl3
Space group C2/m (No. 12), 16 atoms in the conventional cell
Cell: a = 6.862 Å, b = 11.844 Å, c = 6.323 Å, β = 110.87 °
Y ×4 at 0.5000 0.3337 0.5000
Cl ×8 at 0.7601 0.8203 0.7447
Cl ×4 at 0.7840 0.0000 0.2478
Volume 120.0 Å³ per formula unit, formation energy -243 kcal/mol

---

YCl
Space group R-3m (No. 166), 12 atoms in the conventional cell
Cell: a = 3.721 Å, c = 27.522 Å
Y ×6 at 0.6667 0.3333 0.1160
Cl ×6 at 0.3333 0.6667 0.2798
Volume 55.0 Å³ per formula unit, formation energy -79 kcal/mol
Same arrangement of atoms: LaCl, ScCl, TbCl, TbBr